Isostructural G2BiO2, G = La, Ce, Pr, Nd, Sm, Gd, Tb, Dy, Ho and Er, I4/mmm (No. 139) (computed, machine-learned potential, ±3 kJ/mol per atom)

| compound | a (Å) | c (Å) | volume per formula unit (Å³) | G–O distance (Å) | energy of formation (kJ/mol) |
| --- | --- | --- | --- | --- | --- |
| La2BiO2 | 4.070 | 13.917 | 115.3 | 2.37 | -1414 |
| Ce2BiO2 | 4.009 | 13.599 | 109.3 | 2.34 | -1420 |
| Pr2BiO2 | 3.990 | 13.548 | 107.8 | 2.32 | -1405 |
| Nd2BiO2 | 3.965 | 13.501 | 106.1 | 2.30 | -1407 |
| Sm2BiO2 | 3.924 | 13.384 | 103.0 | 2.28 | -1404 |
| Gd2BiO2 | 3.893 | 13.287 | 100.7 | 2.26 | -1410 |
| Tb2BiO2 | 3.873 | 13.123 | 98.4 | 2.24 | -1422 |
| Dy2BiO2 | 3.860 | 13.067 | 97.3 | 2.23 | -1424 |
| Ho2BiO2 | 3.842 | 13.057 | 96.4 | 2.22 | -1430 |
| Er2BiO2 | 3.828 | 13.028 | 95.5 | 2.21 | -1431 |


Mixtures of solids and their lowest-energy products at 0 K

Bi2O3 + Np2O5: no products of lower energy found
GaF3 + YF3: no products of lower energy found
Na2Se + In2Se3 -> 2 NaInSe2   −0.79 ± 0.2 eV
3 PdBr2 + 2 Y -> 3 Pd + 2 YBr3   −13.80 ± 0.2 eV


Median bond lengths in relaxed crystals

| bond | neighbours | average length, median (Å) | average length, middle 80% (Å) | crystals | example |
| --- | --- | --- | --- | --- | --- |
| Bi(III)–O | 3 | 2.07 | 2.05–2.11 | 41 | Bi2O3 |
| Bi(III)–O | 4 | 2.19 | 2.15–2.22 | 43 | ZnBi2O4 |
| Bi(III)–O | 5 | 2.27 | 2.24–2.30 | 12 | KBiHfZrO6 |
| Bi(III)–O | 6 | 2.35 | 2.23–2.39 | 33 | Li3BiP2O8 |
| Bi(III)–O | 8 | 2.44 | 2.40–2.50 | 8 | LiBiP4O12 |